# Relaxed crystal structures (computed, machine-learned potential, ±0.05 eV per atom)

B9C
Space group I4/mmm (No. 139), 20 atoms in the conventional cell
Cell: a = 15.211 Å, c = 8.742 Å
B ×8 at 0.0534 0.5000 0.5000
B ×8 at 0.0000 0.5000 0.1577
B ×2 at 0.0000 0.0000 0.0000
C ×2 at 0.0000 0.0000 0.5000
Volume 1011.3 Å³ per formula unit, formation energy 25.97 eV per formula unit

BC7
Space group P-4m2 (No. 115), 8 atoms in the conventional cell
Cell: a = 2.504 Å, c = 7.472 Å
B ×1 at 0.5000 0.5000 0.5000
C ×1 at 0.5000 0.5000 0.0000
C ×2 at 0.5000 0.0000 0.1187
C ×2 at 0.5000 0.0000 0.6435
C ×2 at 0.0000 0.0000 0.2410
Volume 46.9 Å³ per formula unit, formation energy 0.94 eV per formula unit

B4C
Space group P1 (No. 1), 15 atoms in the conventional cell
Cell: a = 4.473 Å, b = 6.147 Å, c = 6.182 Å, α = 107.09 °, β = 99.67 °, γ = 103.40 °
B ×1 at 0.2169 0.8801 0.8251
B ×1 at 0.7777 0.8670 0.4838
B ×1 at 0.0530 0.7103 0.3126
B ×1 at 0.8925 0.1776 0.6381
B ×1 at 0.7926 0.0967 0.1927
B ×1 at 0.2685 0.2693 0.6035
B ×1 at 0.4898 0.8450 0.0172
B ×1 at 0.7516 0.7977 0.1879
B ×1 at 0.4148 0.7842 0.2604
B ×1 at 0.5942 0.2362 0.7461
B ×1 at 0.5433 0.1254 0.9691
B ×1 at 0.2503 0.1717 0.8176
C ×1 at 0.0129 0.2919 0.4184
C ×1 at 0.9596 0.7244 0.5971
C ×1 at 0.9824 0.5227 0.4306
Volume 51.0 Å³ per formula unit, formation energy 3.06 eV per formula unit

# Relaxed crystal structure (±1.2 kcal/mol per atom)

BC7
Space group Pmm2 (No. 25), 8 atoms in the conventional cell
Cell: a = 2.490 Å, b = 5.101 Å, c = 3.693 Å
B ×1 at 0.5000 0.5000 0.3380; neighbours 4 C at 1.58–1.68 Å
C ×2 at 0.5000 0.2409 0.1021; neighbours 3 C at 1.54 Å, 1 B at 1.58 Å
C ×1 at 0.0000 0.5000 0.6430; neighbours 2 C at 1.53 Å, 2 B at 1.68 Å
C ×1 at 0.0000 0.0000 0.5982; neighbours 4 C at 1.53–1.57 Å
C ×1 at 0.5000 0.0000 0.3551; neighbours 4 C at 1.53 Å
C ×2 at 0.0000 0.2445 0.8581; neighbours 4 C at 1.53–1.57 Å
Volume 46.9 Å³ per formula unit, formation energy 28 kcal/mol